# Relaxed crystal structure (computed, machine-learned potential, ±0.03 eV/atom)

Rb2SrV4O12
Space group P4/nbm (No. 125), 38 atoms in the conventional cell, origin choice 2
Cell: a = 11.047 Å, c = 5.420 Å
Rb ×4 at 0.5000 0.5000 0.5000
Sr ×2 at 0.7500 0.7500 0.5000
V ×8 at 0.7500 0.0284 0.0000
O ×8 at 0.8791 0.1209 0.9260
O ×16 at 0.5567 0.7809 0.2407
Volume 330.8 Å³ per formula unit, formation energy -2.580 eV/atom